Relaxed crystal structure (calculated, ±3 kJ/mol per atom)

### LiFe2P3O12
Space group P2_1/c (No. 14), 72 atoms in the conventional cell
Cell: a = 8.141 Å, b = 8.501 Å, c = 14.077 Å, β = 124.78 °
Li ×4 at 0.4977 0.7829 0.6879; neighbours 4 O at 1.88–1.97 Å
Fe ×4 at 0.8657 0.9648 0.6108; neighbours 6 O at 1.81–1.93 Å
Fe ×4 at 0.3648 0.0322 0.1134; neighbours 6 O at 1.90–2.03 Å
P ×4 at 0.4650 0.6133 0.8605; neighbours 4 O at 1.51–1.58 Å
P ×4 at 0.0442 0.7551 0.5082; neighbours 4 O at 1.50–1.58 Å
P ×4 at 0.7668 0.8824 0.1546; neighbours 4 O at 1.50–1.58 Å
O ×4 at 0.6910 0.5778 0.9586; neighbours 1 P at 1.58 Å, 1 Fe at 1.81 Å
O ×4 at 0.0133 0.6176 0.9217; neighbours 1 P at 1.54 Å, 1 Fe at 1.84 Å
O ×4 at 0.6823 0.5665 0.5332; neighbours 1 P at 1.50 Å, 1 Fe at 1.90 Å
O ×4 at 0.4052 0.0105 0.2689; neighbours 1 P at 1.51 Å, 1 Li at 1.88 Å, 1 Fe at 2.03 Å
O ×4 at 0.7898 0.8021 0.6642; neighbours 1 P at 1.58 Å, 1 Fe at 1.84 Å
O ×4 at 0.9564 0.3254 0.8879; neighbours 1 P at 1.58 Å, 1 Fe at 1.86 Å
O ×4 at 0.1177 0.1370 0.0621; neighbours 1 P at 1.50 Å, 1 Fe at 1.92 Å
O ×4 at 0.6637 0.1065 0.5921; neighbours 1 P at 1.53 Å, 1 Fe at 1.93 Å
O ×4 at 0.6227 0.5900 0.6885; neighbours 1 P at 1.52 Å, 1 Li at 1.93 Å, 1 Fe at 2.02 Å
O ×4 at 0.5335 0.2759 0.6833; neighbours 1 P at 1.52 Å, 1 Li at 1.97 Å, 1 Fe at 1.99 Å
O ×4 at 0.7475 0.1860 0.9287; neighbours 1 P at 1.51 Å, 1 Li at 1.90 Å, 1 Fe at 2.00 Å
O ×4 at 0.0340 0.4719 0.2657; neighbours 1 P at 1.55 Å, 1 Fe at 1.87 Å
Volume 200.0 Å³ per formula unit, formation energy -3565 kJ/mol